## Relaxed crystal structures (calculated, from a machine-learned potential, ±1.2 kcal/mol per atom)

### FePSe
Space group P2_1/c (No. 14), 12 atoms in the conventional cell
Cell: a = 5.714 Å, b = 5.688 Å, c = 5.772 Å, β = 112.50 °
Fe ×4 at 0.2345 0.9923 0.2118; neighbours 3 P at 2.28–2.30 Å, 3 Se at 2.30–2.32 Å
P ×4 at 0.3567 0.6332 0.1209; neighbours 3 Fe at 2.28–2.30 Å, 1 Se at 2.37 Å
Se ×4 at 0.1624 0.3727 0.3140; neighbours 3 Fe at 2.30–2.32 Å, 1 P at 2.37 Å
Volume 43.3 Å³ per formula unit, formation energy -28 kcal/mol

---

### Li6VSb3P6O24
Space group P1 (No. 1), 40 atoms in the conventional cell
Cell: a = 8.411 Å, b = 8.467 Å, c = 8.847 Å, α = 90.74 °, β = 118.34 °, γ = 118.32 °
Li ×1 at 0.8482 0.9546 0.9495; neighbours 5 O at 1.96–2.48 Å
Li ×1 at 0.8771 0.6621 0.7735; neighbours 6 O at 1.99–2.23 Å
Li ×1 at 0.9625 0.3557 0.5046; neighbours 3 O at 1.87–1.95 Å
Li ×1 at 0.1289 0.3544 0.1757; neighbours 4 O at 1.88–2.11 Å
Li ×1 at 0.5007 0.1018 0.2037; neighbours 4 O at 1.90–1.98 Å
Li ×1 at 0.9873 0.7832 0.4261; neighbours 5 O at 2.01–2.29 Å
V ×1 at 0.3312 0.1533 0.4731; neighbours 6 O at 1.92–2.12 Å
Sb ×1 at 0.6924 0.8563 0.5200; neighbours 5 O at 2.07–2.41 Å
Sb ×1 at 0.3123 0.6659 0.9358; neighbours 5 O at 2.02–2.38 Å
Sb ×1 at 0.7049 0.3998 0.0251; neighbours 4 O at 2.01–2.28 Å
P ×1 at 0.4413 0.5381 0.7047; neighbours 4 O at 1.51–1.55 Å
P ×1 at 0.8246 0.2581 0.7522; neighbours 4 O at 1.50–1.55 Å
P ×1 at 0.2045 0.9989 0.7887; neighbours 4 O at 1.50–1.56 Å
P ×1 at 0.8226 0.0304 0.2269; neighbours 4 O at 1.51–1.56 Å
P ×1 at 0.1537 0.7453 0.2078; neighbours 4 O at 1.51–1.56 Å
P ×1 at 0.5791 0.4657 0.3213; neighbours 4 O at 1.49–1.59 Å
O ×1 at 0.3978 0.4866 0.2008; neighbours 1 P at 1.49 Å, 1 Li at 1.88 Å
O ×1 at 0.6445 0.9082 0.0294; neighbours 1 P at 1.54 Å, 1 Li at 2.03 Å, 1 Sb at 2.24 Å
O ×1 at 0.6404 0.7213 0.7430; neighbours 1 P at 1.52 Å, 2 Li at 1.97–2.17 Å, 1 Sb at 2.41 Å
O ×1 at 0.9292 0.6903 0.0429; neighbours 1 P at 1.56 Å, 1 Li at 2.20 Å, 1 Sb at 2.22 Å
O ×1 at 0.2601 0.5650 0.6749; neighbours 1 P at 1.55 Å, 1 Li at 1.95 Å, 1 Sb at 2.21 Å
O ×1 at 0.3633 0.3919 0.5435; neighbours 1 P at 1.51 Å, 1 V at 1.96 Å
O ×1 at 0.8290 0.1672 0.6025; neighbours 1 P at 1.55 Å, 1 Li at 1.95 Å, 1 Sb at 2.25 Å
O ×1 at 0.9586 0.4746 0.7900; neighbours 1 P at 1.55 Å, 1 Li at 1.99 Å, 1 Sb at 2.21 Å
O ×1 at 0.1924 0.8108 0.7956; neighbours 1 P at 1.55 Å, 1 Sb at 2.02 Å, 1 Li at 2.23 Å
O ×1 at 0.8046 0.9016 0.3507; neighbours 1 P at 1.56 Å, 1 Sb at 2.07 Å, 1 Li at 2.08 Å
O ×1 at 0.0404 0.1037 0.2480; neighbours 1 P at 1.54 Å, 2 Li at 2.11–2.26 Å, 1 V at 2.12 Å
O ×1 at 0.3239 0.8393 0.1596; neighbours 1 P at 1.54 Å, 1 Li at 1.90 Å, 1 Sb at 2.38 Å
O ×1 at 0.5940 0.2055 0.6829; neighbours 1 P at 1.54 Å, 1 V at 1.92 Å
O ×1 at 0.9850 0.9515 0.7566; neighbours 1 P at 1.56 Å, 1 Sb at 2.07 Å, 2 Li at 2.21–2.48 Å
O ×1 at 0.2067 0.0422 0.6254; neighbours 1 P at 1.50 Å, 1 V at 2.06 Å, 1 Li at 2.07 Å
O ×1 at 0.7971 0.1858 0.2742; neighbours 1 P at 1.51 Å, 2 Li at 1.87–1.98 Å
O ×1 at 0.1227 0.5654 0.2525; neighbours 1 P at 1.51 Å, 1 Li at 1.94 Å
O ×1 at 0.2138 0.8877 0.3666; neighbours 1 P at 1.54 Å, 1 V at 1.97 Å, 1 Li at 2.01 Å
O ×1 at 0.7426 0.6288 0.5038; neighbours 1 P at 1.56 Å, 2 Li at 2.04–2.29 Å, 1 Sb at 2.18 Å
O ×1 at 0.7327 0.5031 0.2514; neighbours 1 P at 1.59 Å, 1 Sb at 2.04 Å, 1 Li at 2.13 Å
O ×1 at 0.9097 0.2018 0.9193; neighbours 1 P at 1.50 Å, 2 Li at 1.96–1.98 Å
O ×1 at 0.5055 0.2728 0.3528; neighbours 1 P at 1.53 Å, 1 Li at 1.92 Å, 1 V at 2.10 Å
O ×1 at 0.3888 0.1488 0.9698; neighbours 1 P at 1.52 Å, 1 Li at 1.96 Å, 1 Sb at 2.28 Å
O ×1 at 0.4948 0.4713 0.8751; neighbours 1 P at 1.55 Å, 1 Sb at 2.01 Å
Volume 464.5 Å³ per formula unit, formation energy -2200 kcal/mol

---

### HoH7P2O10
Space group Pnc2 (No. 30), 80 atoms in the conventional cell
Cell: a = 10.670 Å, b = 7.696 Å, c = 9.422 Å
Ho ×2 at 0.0000 0.5000 0.2153; neighbours 8 O at 2.24–2.49 Å
Ho ×2 at 0.5000 0.5000 0.2879; neighbours 8 O at 2.25–2.50 Å
P ×4 at 0.1650 0.6861 0.5142; neighbours 3 O at 1.51–1.57 Å, 1 P at 2.19 Å
P ×4 at 0.3419 0.6760 0.9803; neighbours 3 O at 1.51–1.53 Å, 1 P at 2.19 Å
H ×4 at 0.0394 0.3160 0.8935; neighbours 1 O at 0.98 Å
H ×4 at 0.4614 0.3161 0.6132; neighbours 1 O at 0.98 Å
H ×4 at 0.2399 0.5830 0.7243; neighbours 1 O at 1.02 Å
H ×4 at 0.2658 0.1787 0.6305; neighbours 1 O at 0.98 Å
H ×4 at 0.2369 0.1818 0.8741; neighbours 1 O at 0.98 Å
H ×4 at 0.0975 0.3748 0.7471; neighbours 1 O at 0.97 Å
H ×4 at 0.4011 0.3773 0.7582; neighbours 1 O at 0.98 Å
O ×4 at 0.9385 0.1827 0.5420; neighbours 1 P at 1.52 Å, 1 Ho at 2.25 Å
O ×4 at 0.5591 0.1827 0.9629; neighbours 1 P at 1.53 Å, 1 Ho at 2.26 Å
O ×4 at 0.8237 0.4385 0.6454; neighbours 1 H at 1.02 Å, 1 P at 1.57 Å
O ×4 at 0.6737 0.4354 0.8499; neighbours 1 P at 1.51 Å
O ×4 at 0.0806 0.2749 0.8070; neighbours 2 H at 0.97 Å, 1 Ho at 2.44 Å
O ×4 at 0.4171 0.2762 0.6983; neighbours 2 H at 0.98 Å, 1 Ho at 2.45 Å
O ×4 at 0.1378 0.9224 0.8838; neighbours 1 P at 1.51 Å, 1 Ho at 2.24 Å
O ×4 at 0.3625 0.9245 0.6178; neighbours 1 P at 1.52 Å, 1 Ho at 2.25 Å
O ×4 at 0.1903 0.1187 0.5959; neighbours 1 H at 0.98 Å, 1 Ho at 2.49 Å
O ×4 at 0.3101 0.1180 0.9099; neighbours 1 H at 0.98 Å, 1 Ho at 2.50 Å
Volume 193.4 Å³ per formula unit, formation energy -765 kcal/mol